## Crystal structures of Pt3Te4 (calculated, from a machine-learned potential, ±1.1 kcal/mol)

a) C2/m, 164.7 Å³ per formula unit, energy above the lowest 27.5 kcal/mol; a = 12.862 Å, b = 3.811 Å, c = 7.504 Å, β = 116.4 °
   Te (0.998, 0.500, 0.762): 4 Pt at 2.69–2.74 Å
   Te (0.730, 0.500, 0.761): 4 Pt at 2.63–2.88 Å
   Pt (0.666, 0.500, 0.341): 5 Te at 2.63–2.88 Å, 3 Pt at 2.87–3.07 Å
   Pt (0.500, 0.500, 0.500): 6 Te at 2.73–2.74 Å, 2 Pt at 2.87 Å
b) C2/m, 164.5 Å³ per formula unit, energy above the lowest 26.8 kcal/mol; a = 12.859 Å, b = 3.821 Å, c = 8.679 Å, β = 129.5 °
   Te (0.818, 0.500, 0.736): 4 Pt at 2.69–2.75 Å
   Te (0.447, 0.500, 0.259): 4 Pt at 2.63–2.87 Å
   Pt (0.500, 0.500, 0.000): 6 Te at 2.73–2.75 Å, 2 Pt at 2.86 Å
   Pt (0.725, 0.000, 0.838): 5 Te at 2.63–2.87 Å, 3 Pt at 2.86–3.11 Å
c) R-3m, 160.9 Å³ per formula unit, energy above the lowest 0.0 kcal/mol; a = 3.974 Å, c = 35.282 Å
   Te (0.000, 0.000, 0.055): 3 Pt at 2.60 Å
   Te (0.000, 0.000, 0.206): 3 Pt at 2.68 Å
   Pt (0.333, 0.667, 0.020): 3 Te at 2.60 Å, 3 Pt at 2.70 Å
   Pt (0.333, 0.667, 0.167): 6 Te at 2.68 Å

---

## Crystal structures of Pt5SiSb (±5 kJ/mol)

1) P4/mmm, 110.2 Å³ per formula unit, relative energy 0.0 kJ/mol
   Si: 8 Pt at 2.44 Å
   Sb: 12 Pt at 2.79–2.89 Å
   Pt: 2 Si at 2.44 Å, 7 Pt at 2.79–2.89 Å, 2 Sb at 2.89 Å
   Pt: 4 Sb at 2.79 Å, 8 Pt at 2.89 Å

2) P4/mmm, 113.4 Å³ per formula unit, relative energy 97.8 kJ/mol
   Si: 12 Pt at 2.71–2.75 Å
   Sb: 8 Pt at 2.69 Å
   Pt: 8 Pt at 2.71 Å, 4 Si at 2.75 Å
   Pt: 2 Sb at 2.69 Å, 6 Pt at 2.71–2.75 Å, 2 Si at 2.71 Å

---

## Crystal structures of PtAg (±1.3 kJ/mol)

1) P-6m2, 31.2 Å³ per formula unit, relative energy 2.1 kJ/mol
   Ag: 6 Ag at 2.76 Å, 6 Pt at 2.85 Å
   Pt: 6 Pt at 2.76 Å, 6 Ag at 2.85 Å

2) R-3m, 31.1 Å³ per formula unit, relative energy 0.0 kJ/mol
   Ag: 6 Ag at 2.76 Å, 6 Pt at 2.84 Å
   Pt: 6 Pt at 2.76 Å, 6 Ag at 2.84 Å

---

## Crystal structures of PtAgCd2 (±3 kJ/mol)

A) Fm-3m, 69.1 Å³ per formula unit, energy above the lowest 0.0 kJ/mol
   Cd: 4 Ag at 2.82 Å, 4 Pt at 2.82 Å, 6 Cd at 3.26 Å
   Ag: 8 Cd at 2.82 Å, 6 Pt at 3.26 Å
   Pt: 8 Cd at 2.82 Å, 6 Ag at 3.26 Å

B) I4/mmm, 69.1 Å³ per formula unit, energy above the lowest 0.1 kJ/mol
   Cd: 4 Pt at 2.82 Å, 4 Ag at 2.82 Å, 6 Cd at 3.20–3.38 Å
   Ag: 8 Cd at 2.82 Å, 6 Pt at 3.20–3.38 Å
   Pt: 8 Cd at 2.82 Å, 6 Ag at 3.20–3.38 Å